## Relaxed crystal structures (computed, from a machine-learned potential, ±0.05 eV/atom)

EuGd2S4
Space group I-42d (No. 122), 28 atoms in the conventional cell
Cell: a = 8.453 Å, c = 8.410 Å
Eu ×4 at 0.0000 0.0000 0.5000; neighbours 8 S at 2.88–3.05 Å
Gd ×8 at 0.6264 0.7500 0.6250; neighbours 8 S at 2.76–3.03 Å
S ×16 at 0.1731 0.9250 0.1903; neighbours 4 Gd at 2.76–3.03 Å, 2 Eu at 2.88–3.05 Å
Volume 150.2 Å³ per formula unit, formation energy -2.419 eV/atom
Same arrangement of atoms: PbSm2Se4, CaSm2S4, PbLa2S4, SrEr2S4

---

EuGe3
Space group P6_3/mmc (No. 194), 8 atoms in the conventional cell
Cell: a = 6.338 Å, c = 4.916 Å
Eu ×2 at 0.6667 0.3333 0.2500; neighbours 12 Ge at 3.18–3.25 Å, 8 Eu at 4.41–4.92 Å
Ge ×6 at 0.8604 0.7208 0.7500; neighbours 2 Ge at 2.65 Å, 4 Eu at 3.18–3.25 Å
Volume 85.5 Å³ per formula unit, formation energy -0.367 eV/atom

---

Eu2Ge
Space group Pnma (No. 62), 12 atoms in the conventional cell
Cell: a = 7.789 Å, b = 5.047 Å, c = 9.387 Å
Eu ×4 at 0.5178 0.2500 0.3200; neighbours 5 Ge at 3.20–3.72 Å, 10 Eu at 3.65–4.23 Å
Eu ×4 at 0.6557 0.2500 0.9212; neighbours 4 Ge at 3.09–3.16 Å, 8 Eu at 3.65–3.90 Å
Ge ×4 at 0.7504 0.2500 0.6010; neighbours 9 Eu at 3.09–3.72 Å
Volume 92.2 Å³ per formula unit, formation energy -0.644 eV/atom

---

EuGe2
Space group P-3m1 (No. 164), 3 atoms in the conventional cell
Cell: a = 4.087 Å, c = 4.924 Å
Eu ×1 at 0.0000 0.0000 0.5000; neighbours 12 Ge at 3.08–3.78 Å, 8 Eu at 4.09–4.92 Å
Ge ×2 at 0.6667 0.3333 0.9014; neighbours 3 Ge at 2.55 Å, 6 Eu at 3.08–3.78 Å
Volume 71.2 Å³ per formula unit, formation energy -0.600 eV/atom